# Mixtures of solids and their lowest-energy products at 0 K (computed)

CsF + 2 RuF4 ⟶ RuF3 + CsRuF6   -1.59 ± 0.09 eV
ZrCl4 + PbCl2: no products of lower energy found
CuF2 + Ba ⟶ Cu + BaF2   -6.98 ± 0.08 eV
HfTe2 + Ho2Te3: no products of lower energy found
2 Ag2S + U ⟶ 4 Ag + US2   -4.88 ± 0.6 eV
B2S3 + 6 Cs ⟶ 2 B + 3 Cs2S   -8.36 ± 0.4 eV
NaBr + Hf: no products of lower energy found
CuO + Ag: no products of lower energy found